## QHoRu2, Q = Pm, Sm, Dy and Tm, space group Fm-3m (No. 225) (computed, ±0.05 eV per atom)

- PmHoRu2: a 6.782 Å, volume per formula unit 78.0 Å³, Q–Ru distance 2.94 Å, formation energy from the elements -1.00 eV per formula unit
- SmHoRu2: a 6.768 Å, volume per formula unit 77.5 Å³, Q–Ru distance 2.93 Å, formation energy from the elements -1.03 eV per formula unit
- DyHoRu2: a 6.714 Å, volume per formula unit 75.7 Å³, Q–Ru distance 2.91 Å, formation energy from the elements -1.31 eV per formula unit
- TmHoRu2: a 6.679 Å, volume per formula unit 74.5 Å³, Q–Ru distance 2.89 Å, formation energy from the elements -1.43 eV per formula unit

---

## Lowest-energy products of mixtures of solids, 0 K

6 Ho2S3 + 5 SiS2 -> Ho12Si5S28
Formation energies (eV): Ho2S3 -11.969; SiS2 -2.359; Ho12Si5S28 -84.453.
ΔE = 1×(-84.453) − 6×(-11.969) − 5×(-2.359) ≈ -0.84 ± 0.9 eV

PtCl2 + TbCl3: no products of lower energy found

Er2O3 + Ga: no products of lower energy found

3 NiS + 2 Ho -> 3 Ni + Ho2S3
Formation energies (eV): NiS -0.952; Ho 0.000; Ni 0.000; Ho2S3 -11.969.
ΔE = 3×(0.000) + 1×(-11.969) − 3×(-0.952) − 2×(0.000) ≈ -9.11 ± 0.3 eV

2 GeS + W -> 2 Ge + WS2
Formation energies (eV): GeS -0.61; W 0.00; Ge 0.00; WS2 -2.69.
ΔE = 2×(0.00) + 1×(-2.69) − 2×(-0.61) − 1×(0.00) = -1.47 ± 0.17 eV

Ga2Se3 + Hg: no products of lower energy found

---

## Polymorphs of Ho2SO2 (±0.8 kcal/mol)

1) P6_3/mmc, 80.4 Å³ per formula unit, energy above the lowest 1.6 kcal/mol
   Ho: 4 O at 2.24–2.29 Å, 3 S at 2.86 Å
   S: 6 Ho at 2.86 Å
   O: 4 Ho at 2.24–2.29 Å

2) P-3m1, 80.0 Å³ per formula unit, energy above the lowest 0.0 kcal/mol
   Ho: 4 O at 2.25–2.27 Å, 3 S at 2.85 Å
   S: 6 Ho at 2.85 Å
   O: 4 Ho at 2.25–2.27 Å

---

## Polymorphs of MgHo2S4 (±7 meV/atom)

1) Pnma, 168.6 Å³ per formula unit, relative energy 16 meV/atom
   Ho: 6 S at 2.68–2.79 Å
   Mg: 4 S at 2.37–2.46 Å
   S: 1 Mg at 2.37–2.46 Å, 3 Ho at 2.68–2.79 Å
2) I-42d, 138.4 Å³ per formula unit, relative energy 63 meV/atom
   Ho: 8 S at 2.67–3.12 Å
   Mg: 4 S at 2.58 Å
   S: 1 Mg at 2.58 Å, 4 Ho at 2.67–3.12 Å
3) Pca2_1, 148.2 Å³ per formula unit, relative energy 0 meV/atom
   Ho: 6 to 7 S at 2.64–2.99 Å
   Mg: 6 S at 2.53–2.70 Å
   S: 1 to 2 Mg at 2.53–2.70 Å, 3 to 4 Ho at 2.64–2.99 Å
4) Pnma, 157.3 Å³ per formula unit, relative energy 66 meV/atom
   Ho: 6 S at 2.63–2.80 Å
   Mg: 5 S at 2.54–2.62 Å
   S: 0 to 3 Mg at 2.54–2.62 Å, 2 to 4 Ho at 2.63–2.80 Å
5) P1, 160.8 Å³ per formula unit, relative energy 136 meV/atom
   Ho: 6 to 7 S at 2.65–2.93 Å
   Mg: 4 to 5 S at 2.37–2.86 Å
   S: 1 to 2 Mg at 2.37–2.86 Å, 3 to 4 Ho at 2.65–2.93 Å
6) P-1, 178.0 Å³ per formula unit, relative energy 198 meV/atom
   Ho: 5 to 6 S at 2.54–2.99 Å
   Mg: 4 to 5 S at 2.37–2.78 Å
   S: 2 to 3 Ho at 2.54–2.99 Å, 0 to 2 Mg at 2.37–2.78 Å
7) Fd-3m, 168.6 Å³ per formula unit, relative energy 10 meV/atom
   Ho: 6 S at 2.71 Å
   Mg: 4 S at 2.48 Å
   S: 1 Mg at 2.48 Å, 3 Ho at 2.71 Å

---

## Lowest-energy products of mixtures of solids, 0 K

6 Ho2S3 + 5 GeS2 -> Ho12Ge5S28   -62 ± 90 kJ/mol
IrCl3 + WCl4: no products of lower energy found
BeBr2 + WBr4: no products of lower energy found
La2Se3 + Y2Se3: no products of lower energy found
SnF4 + RuF3: no products of lower energy found
CaBr2 + ScBr3: no products of lower energy found
Y2S3 + Sn: no products of lower energy found
2 SmBr3 + 2 Tl -> TlBr + TlSm2Br5   -42 ± 19 kJ/mol
2 PI3 + 3 Mn -> 2 P + 3 MnI2   -734 ± 20 kJ/mol
Cr2Te3 + Ag2Te: no products of lower energy found

---

## Bond lengths by coordination number

| bond | neighbours | average length, median (Å) | average length, middle 80% (Å) | crystals | example |
| --- | --- | --- | --- | --- | --- |
| Ho(III)–S | 6 | 2.71 | 2.68–2.75 | 23 | CsHoS2 |
| Ho(III)–S | 7 | 2.80 | 2.75–2.84 | 8 | MgHo2S4 |
| Ho(III)–S | 8 | 2.86 | 2.85–2.86 | 4 | Ho2ZrS5 |

---

## Polymorphs of LiHoS2 (±3 kJ/mol)

a) R-3m, 79.2 Å³ per formula unit, relative energy 0.0 kJ/mol
   Li: 6 S at 2.70 Å
   Ho: 6 S at 2.71 Å
   S: 3 Li at 2.70 Å, 3 Ho at 2.71 Å

b) P4/mmm, 78.8 Å³ per formula unit, relative energy 28.8 kJ/mol
   Li: 6 S at 2.62–2.74 Å
   Ho: 6 S at 2.62–2.74 Å
   S: 2 Li at 2.62 Å, 4 Ho at 2.74 Å
   S: 2 Ho at 2.62 Å, 4 Li at 2.74 Å

---

## Polymorphs of HoS2 (±0.5 kcal/mol)

1) P4/nmm, 57.2 Å³ per formula unit, relative energy 0.0 kcal/mol
   Ho: 9 S at 2.80–2.87 Å
   S: 4 Ho at 2.87 Å
   S: 5 Ho at 2.80 Å
2) P1, 68.0 Å³ per formula unit, relative energy 5.5 kcal/mol
   Ho: 7 S at 2.68–2.92 Å
   Ho: 7 S at 2.65–2.94 Å
   S: 1 S at 2.09 Å, 3 Ho at 2.78–2.94 Å
   S: 4 Ho at 2.68–2.81 Å
   S: 1 S at 2.09 Å, 3 Ho at 2.71–2.85 Å
   S: 4 Ho at 2.65–2.91 Å